## Bond lengths by coordination number (calculated)

bond  neighbours  average length, median (Å)  average length, middle 80% (Å)  crystals  example
Na–S  8           3.05                        2.92–3.07                       7         NaPdPS4
K–S   8           3.36                        3.25–3.48                       110       KLiMnS2
Rb–S  8           3.47                        3.38–3.56                       56        RbFeS2
Cs–S  8           3.63                        3.53–3.71                       49        CsLiZnS2